## Crystal structure (calculated, ±0.03 eV/atom)

BiTeO5
Space group P2_1/c (No. 14), 56 atoms in the conventional cell
Cell: a = 10.317 Å, b = 5.023 Å, c = 16.804 Å, β = 95.36 °
Bi ×4 at 0.8449 0.9518 0.1792
Bi ×4 at 0.3958 0.5611 0.9062
Te ×4 at 0.2967 0.9611 0.6091
Te ×4 at 0.8522 0.5430 0.3658
O ×4 at 0.3120 0.2773 0.6735
O ×4 at 0.9911 0.8910 0.0952
O ×4 at 0.6085 0.5974 0.9773
O ×4 at 0.7757 0.5619 0.1415
O ×4 at 0.3682 0.9429 0.8948
O ×4 at 0.7815 0.2728 0.8069
O ×4 at 0.1397 0.1430 0.5673
O ×4 at 0.9336 0.8202 0.7791
O ×4 at 0.2451 0.8561 0.0531
O ×4 at 0.5316 0.3616 0.8462
Volume 108.4 Å³ per formula unit, formation energy -0.880 eV/atom

* * *

## RBi2Te4, R = Ge, Sn and Pb, space group R-3m (No. 166) (±3 kJ/mol per atom)

- GeBi2Te4: a 4.310 Å, c 40.819 Å, R–Te distance 2.97 Å, formation energy -93 kJ/mol
- SnBi2Te4: a 4.395 Å, c 41.149 Å, R–Te distance 3.12 Å, formation energy -144 kJ/mol
- PbBi2Te4: a 4.422 Å, c 41.375 Å, R–Te distance 3.19 Å, formation energy -150 kJ/mol

* * *

## Bond lengths by coordination number

| bond | neighbours | average length, median (Å) | average length, middle 80% (Å) | crystals | example |
| --- | --- | --- | --- | --- | --- |
| Bi–Te | 6 | 3.15 | 3.13–3.19 | 45 | Ge2Bi2Te5 |